Crystal structures (computed, ±0.05 eV per atom)

Mg5Pr4Ge6
Space group Cmc2_1 (No. 36), 60 atoms in the conventional cell
Cell: a = 4.433 Å, b = 19.844 Å, c = 15.841 Å
Pr ×4; neighbours 7 Ge at 3.13–3.35 Å, 5 Mg at 3.42–3.75 Å, 6 Pr at 3.86–4.43 Å
Pr ×4; neighbours 8 Ge at 3.14–3.95 Å, 5 Mg at 3.23–3.36 Å, 6 Pr at 3.86–4.43 Å
Pr ×4; neighbours 6 Ge at 3.04–3.20 Å, 7 Mg at 3.52–3.72 Å, 6 Pr at 3.98–4.47 Å
Pr ×4; neighbours 6 Ge at 3.01–3.15 Å, 5 Mg at 3.51–3.60 Å, 6 Pr at 3.86–4.47 Å
Mg ×4; neighbours 4 Ge at 2.69–2.77 Å, 5 Mg at 2.93–3.18 Å, 2 Pr at 3.30–3.42 Å
Mg ×4; neighbours 4 Ge at 2.71–2.78 Å, 2 Mg at 2.88–2.93 Å, 4 Pr at 3.60–3.70 Å
Mg ×4; neighbours 4 Ge at 2.64–2.83 Å, 2 Mg at 3.18 Å, 5 Pr at 3.36–3.57 Å
Mg ×4; neighbours 4 Ge at 2.60–2.87 Å, 1 Mg at 2.88 Å, 6 Pr at 3.23–3.75 Å
Mg ×4; neighbours 4 Ge at 2.68–2.80 Å, 2 Mg at 3.18 Å, 5 Pr at 3.51–3.59 Å
Ge ×4; neighbours 4 Mg at 2.60–2.78 Å, 4 Pr at 3.05–3.71 Å
Ge ×4; neighbours 4 Mg at 2.68–2.72 Å, 3 Pr at 3.01–3.04 Å
Ge ×4; neighbours 4 Mg at 2.64–2.73 Å, 4 Pr at 3.02–3.95 Å
Ge ×4; neighbours 1 Ge at 2.56 Å, 1 Mg at 2.82 Å, 6 Pr at 3.15–3.17 Å
Ge ×4; neighbours 1 Ge at 2.56 Å, 2 Mg at 2.77–2.87 Å, 6 Pr at 3.14–3.35 Å
Ge ×4; neighbours 5 Mg at 2.66–2.83 Å, 4 Pr at 3.20 Å
Volume 348.4 Å³ per formula unit, formation energy -10.62 eV per formula unit

BaSrFe4O12
Space group P4/mmm (No. 123), 18 atoms in the conventional cell
Cell: a = 5.351 Å, c = 7.558 Å
Ba ×1; neighbours 12 O at 2.68–2.72 Å
Sr ×1; neighbours 12 O at 2.62–2.68 Å
Fe ×4; neighbours 6 O at 1.88–1.90 Å
O ×8; neighbours 2 Fe at 1.89 Å, 1 Sr at 2.62 Å, 1 Ba at 2.72 Å
O ×2; neighbours 2 Fe at 1.88 Å, 2 Sr at 2.68 Å
O ×2; neighbours 2 Fe at 1.90 Å, 2 Ba at 2.68 Å
Volume 216.4 Å³ per formula unit, formation energy -24.65 eV per formula unit

MgGa2
Space group P-3m1 (No. 164), 6 atoms in the conventional cell
Cell: a = 3.119 Å, c = 13.804 Å
Mg ×2; neighbours 3 Ga at 2.93 Å, 9 Mg at 3.12–3.16 Å
Ga ×2; neighbours 3 Ga at 2.83 Å, 3 Mg at 2.93 Å
Ga ×2; neighbours 6 Ga at 2.83–2.86 Å
Volume 58.2 Å³ per formula unit, formation energy 0.04 eV per formula unit

C3Br2O
Space group P2_1/c (No. 14), 24 atoms in the conventional cell
Cell: a = 8.928 Å, b = 6.066 Å, c = 8.430 Å, β = 105.28 °
C ×4; neighbours 2 C at 1.34–1.49 Å, 1 Br at 1.86 Å
C ×4; neighbours 1 O at 1.21 Å, 2 C at 1.49 Å
C ×4; neighbours 2 C at 1.34–1.49 Å, 1 Br at 1.86 Å
Br ×4; neighbours 1 C at 1.86 Å
Br ×4; neighbours 1 C at 1.86 Å
O ×4; neighbours 1 C at 1.21 Å
Volume 110.1 Å³ per formula unit, formation energy -0.42 eV per formula unit

Sr2YNbO6
Space group Fm-3m (No. 225), 40 atoms in the conventional cell
Cell: a = 8.305 Å
Sr ×8; neighbours 12 O at 2.94 Å
Y ×4; neighbours 6 O at 2.18 Å
Nb ×4; neighbours 6 O at 1.97 Å
O ×24; neighbours 1 Nb at 1.97 Å, 1 Y at 2.18 Å, 4 Sr at 2.94 Å
Volume 143.2 Å³ per formula unit, formation energy -33.73 eV per formula unit

Tb2HgTl
Space group Fm-3m (No. 225), 16 atoms in the conventional cell
Cell: a = 7.439 Å
Tb ×8; neighbours 4 Hg at 3.22 Å, 4 Tl at 3.22 Å, 6 Tb at 3.72 Å
Tl ×4; neighbours 8 Tb at 3.22 Å
Hg ×4; neighbours 8 Tb at 3.22 Å
Volume 102.9 Å³ per formula unit, formation energy -2.36 eV per formula unit